## Relaxed crystal structure (computed, ±0.03 eV/atom)

MgCu2Ge2O6
Space group P-1 (No. 2), 11 atoms in the conventional cell
Cell: a = 2.898 Å, b = 6.258 Å, c = 7.514 Å, α = 111.60 °, β = 94.20 °, γ = 98.17 °
Mg ×1 at 0.0000 0.0000 0.0000; neighbours 6 O at 2.02–2.15 Å
Cu ×1 at 0.0000 0.0000 0.5000; neighbours 2 O at 1.88 Å
Cu ×1 at 0.5000 0.5000 0.0000; neighbours 2 O at 1.88 Å
Ge ×2 at 0.3365 0.6623 0.6656; neighbours 6 O at 1.81–1.94 Å
O ×2 at 0.9136 0.8757 0.6904; neighbours 1 Cu at 1.88 Å, 2 Ge at 1.91–1.94 Å, 1 Mg at 2.15 Å
O ×2 at 0.7540 0.4417 0.6114; neighbours 3 Ge at 1.92–1.93 Å
O ×2 at 0.4178 0.7495 0.9256; neighbours 1 Ge at 1.81 Å, 1 Cu at 1.88 Å, 2 Mg at 2.02–2.06 Å
Volume 124.2 Å³ per formula unit, formation energy -1.780 eV/atom